Lowest-energy products of mixtures of solids, 0 K (computed, machine-learned potential)

2 KF + MnF4 ⟶ K2MnF6   -231 ± 6 kJ/mol
FeF3 + SbF5: no products of lower energy found
PtI2 + 2 Ag ⟶ Pt + 2 AgI   -91 ± 10 kJ/mol

* * *

Polymorphs of K2FeF5 (±1.2 kcal/mol)

A) Pbam, 117.2 Å³ per formula unit, energy above the lowest 0.3 kcal/mol; a = 7.259 Å, b = 22.874 Å, c = 5.647 Å
   K: 10 to 11 F at 2.59–3.36 Å
   Fe: 6 F at 1.88–2.01 Å
   F: 1 to 2 Fe at 1.88–2.01 Å, 4 to 5 K at 2.59–3.36 Å
B) Pnma, 117.2 Å³ per formula unit, energy above the lowest 0.6 kcal/mol; a = 7.285 Å, b = 5.618 Å, c = 11.452 Å
   K: 10 to 11 F at 2.59–3.42 Å
   Fe: 6 F at 1.88–2.01 Å
   F: 1 to 2 Fe at 1.88–2.01 Å, 4 to 5 K at 2.59–3.42 Å
C) C2/m, 116.9 Å³ per formula unit, energy above the lowest 0.0 kcal/mol; a = 12.970 Å, b = 5.674 Å, c = 7.222 Å, β = 118.4 °
   K: 10 F at 2.59–3.01 Å
   Fe: 6 F at 1.88–2.00 Å
   F: 1 to 2 Fe at 1.88–2.00 Å, 4 K at 2.59–3.01 Å
D) Pna2_1, 117.8 Å³ per formula unit, energy above the lowest 0.8 kcal/mol; a = 20.230 Å, b = 12.762 Å, c = 7.299 Å
   K: 9 to 11 F at 2.59–3.43 Å
   Fe: 6 F at 1.88–2.01 Å
   F: 1 to 2 Fe at 1.88–2.01 Å, 4 to 5 K at 2.59–3.43 Å

* * *

Polymorphs of K2SiF6 (±6 kJ/mol)

a) P6_3mc, 121.6 Å³ per formula unit, energy above the lowest 0.0 kJ/mol; a = 5.558 Å, c = 9.088 Å
   K (0.000, 0.000, 0.813): 12 F at 2.79–3.03 Å
   K (0.667, 0.333, 0.093): 12 F at 2.76–2.84 Å
   Si (0.333, 0.667, 0.975): 6 F at 1.68 Å
   F (0.476, 0.524, 0.867): 1 Si at 1.69 Å, 4 K at 2.76–2.84 Å
   F (0.811, 0.189, 0.579): 1 Si at 1.68 Å, 4 K at 2.79–3.03 Å
b) Fm-3m, 126.9 Å³ per formula unit, energy above the lowest 1.5 kJ/mol; a = 7.978 Å
   K (0.750, 0.750, 0.750): 12 F at 2.84 Å
   Si (0.000, 0.000, 0.500): 6 F at 1.68 Å
   F (0.000, 0.000, 0.289): 1 Si at 1.68 Å, 4 K at 2.84 Å

* * *

Crystal structures (±0.7 kcal/mol per atom)

K3SbN3O9F3
Space group Cmc2_1 (No. 36), 76 atoms in the conventional cell
Cell: a = 11.294 Å, b = 13.680 Å, c = 7.154 Å
K ×8 at 0.2922 0.1768 0.2224; neighbours 3 F at 2.67–3.04 Å, 7 O at 2.70–2.99 Å
K ×4 at 0.0000 0.0998 0.0018; neighbours 2 F at 2.73 Å, 9 O at 2.76–3.53 Å
Sb ×4 at 0.0000 0.3669 0.1575; neighbours 3 F at 1.92–1.97 Å
N ×8 at 0.7633 0.9473 0.2425; neighbours 3 O at 1.24–1.27 Å
N ×4 at 0.0000 0.2017 0.5211; neighbours 3 O at 1.25 Å
O ×8 at 0.0958 0.1943 0.4357; neighbours 1 N at 1.25 Å, 3 K at 2.70–3.53 Å
O ×8 at 0.6807 0.0298 0.6301; neighbours 1 N at 1.27 Å, 1 K at 2.92 Å
O ×8 at 0.1476 0.9996 0.7509; neighbours 1 N at 1.24 Å, 3 K at 2.79–2.92 Å
O ×8 at 0.2466 0.1264 0.8421; neighbours 1 N at 1.24 Å, 3 K at 2.85–3.03 Å
O ×4 at 0.0000 0.2202 0.6927; neighbours 1 N at 1.25 Å, 3 K at 2.75 Å
F ×4 at 0.0000 0.4244 0.9121; neighbours 1 Sb at 1.92 Å, 2 K at 3.04 Å
F ×8 at 0.8855 0.2735 0.0525; neighbours 1 Sb at 1.97 Å, 3 K at 2.67–2.73 Å
Volume 276.3 Å³ per formula unit, formation energy -591 kcal/mol

K3SiNO3F6
Space group P6_3/mmc (No. 194), 28 atoms in the conventional cell
Cell: a = 5.541 Å, c = 14.190 Å
K ×4 at 0.3333 0.6667 0.5909; neighbours 9 F at 2.80–2.91 Å, 3 O at 2.98 Å
K ×2 at 0.0000 0.0000 0.2500; neighbours 6 O at 2.79 Å, 6 F at 2.92 Å
Si ×2 at 0.0000 0.0000 0.5000; neighbours 6 F at 1.68 Å
N ×2 at 0.3333 0.6667 0.2500; neighbours 3 O at 1.25 Å
O ×6 at 0.0726 0.5363 0.2500; neighbours 1 N at 1.25 Å, 4 K at 2.79–2.98 Å
F ×12 at 0.8567 0.1433 0.5684; neighbours 1 Si at 1.68 Å, 4 K at 2.80–2.92 Å
Volume 188.6 Å³ per formula unit, formation energy -838 kcal/mol

K2NaNbO2F4
Space group P2_1 (No. 4), 20 atoms in the conventional cell
Cell: a = 5.947 Å, b = 5.948 Å, c = 8.404 Å, β = 90.03 °
K ×2 at 0.2500 0.5019 0.0001; neighbours 8 F at 2.96–2.99 Å, 4 O at 2.98–3.00 Å
K ×2 at 0.7501 0.0020 0.5001; neighbours 4 O at 2.97–2.99 Å, 8 F at 2.97–2.99 Å
Na ×2 at 0.7504 0.5018 0.2502; neighbours 4 F at 2.21 Å, 2 O at 2.35 Å
Nb ×2 at 0.2503 0.0019 0.2498; neighbours 2 O at 1.86 Å, 4 F at 1.99 Å
O ×2 at 0.4712 0.2224 0.2499; neighbours 1 Nb at 1.86 Å, 1 Na at 2.35 Å, 4 K at 2.98 Å
O ×2 at 0.9689 0.2799 0.7489; neighbours 1 Nb at 1.86 Å, 1 Na at 2.35 Å, 4 K at 2.97–3.00 Å
F ×2 at 0.9872 0.7381 0.7502; neighbours 1 Nb at 1.99 Å, 1 Na at 2.21 Å, 4 K at 2.97 Å
F ×2 at 0.2508 0.0028 0.4871; neighbours 1 Nb at 1.99 Å, 1 Na at 2.21 Å, 4 K at 2.97 Å
F ×2 at 0.2483 0.0024 0.0127; neighbours 1 Nb at 1.99 Å, 1 Na at 2.21 Å, 4 K at 2.97–2.99 Å
F ×2 at 0.4881 0.7657 0.2489; neighbours 1 Nb at 1.99 Å, 1 Na at 2.21 Å, 4 K at 2.96–2.99 Å
Volume 148.6 Å³ per formula unit, formation energy -674 kcal/mol

K2NaNbO2F4
Space group I4/mmm (No. 139), 20 atoms in the conventional cell
Cell: a = 5.955 Å, c = 8.390 Å
K ×4 at 0.5000 0.0000 0.2500; neighbours 8 F at 2.97 Å, 4 O at 2.99 Å
Na ×2 at 0.5000 0.5000 0.5000; neighbours 4 F at 2.22 Å, 2 O at 2.34 Å
Nb ×2 at 0.0000 0.0000 0.5000; neighbours 2 O at 1.85 Å, 4 F at 1.99 Å
O ×4 at 0.0000 0.0000 0.2790; neighbours 1 Nb at 1.85 Å, 1 Na at 2.34 Å, 4 K at 2.99 Å
F ×8 at 0.7631 0.7631 0.5000; neighbours 1 Nb at 1.99 Å, 1 Na at 2.22 Å, 4 K at 2.97 Å
Volume 148.8 Å³ per formula unit, formation energy -674 kcal/mol

* * *

KTF4 (Pnma), T = La, Ce, Pr, Nd, Sm, Eu and Gd (±0.03 eV per atom)

compound  a (Å)  b (Å)  c (Å)   volume per formula unit (Å³)  T–F distance (Å)  formation energy (eV per formula unit)
KLaF4     6.272  3.819  15.562  93.2                          2.34              -23.99
KCeF4     6.238  3.772  15.504  91.2                          2.31              -23.89
KPrF4     6.204  3.742  15.480  89.8                          2.30              -23.79
KNdF4     6.181  3.716  15.448  88.7                          2.28              -23.80
KSmF4     6.143  3.670  15.382  86.7                          2.26              -23.76
KEuF4     6.123  3.650  15.366  85.9                          2.25              -22.87
KGdF4     6.100  3.629  15.340  84.9                          2.24              -23.80

* * *

K2NaZF6 (Fm-3m), Z = Al, Ga and Tl (±0.7 kcal/mol per atom)

compound,a (Å),volume per formula unit (Å³),energy of formation (kcal/mol)
K2NaAlF6,8.048,130.3,-809
K2NaGaF6,8.174,136.5,-719
K2NaTlF6,8.626,160.5,-603

* * *

Lowest-energy products of mixtures of solids, 0 K

5 KF + Tb → 3 K + K2TbF5   -33 ± 20 kJ/mol
XeF2 + 2 SbF3 → Xe + 2 SbF4   -305 ± 20 kJ/mol
2 CrO3 + 3 Zr → 2 Cr + 3 ZrO2   -2126 ± 20 kJ/mol
Sr3N2 + 2 BN → Sr3B2N4   -251 ± 30 kJ/mol

* * *

Polymorphs of KSO2F (±0.8 kcal/mol)

a) P2_1/m, 83.4 Å³ per formula unit, energy above the lowest 0.0 kcal/mol; a = 4.557 Å, b = 5.656 Å, c = 6.750 Å, β = 106.6 °
   K (0.665, 0.750, 0.294): 6 O at 2.79–2.87 Å, 3 F at 2.81–3.10 Å
   S (0.894, 0.750, 0.825): 2 O at 1.46 Å, 1 F at 1.74 Å
   O (0.829, 0.536, 0.697): 1 S at 1.46 Å, 3 K at 2.79–2.87 Å
   F (0.709, 0.250, 0.116): 1 S at 1.74 Å, 3 K at 2.81–3.10 Å
b) P2_1, 82.6 Å³ per formula unit, energy above the lowest 0.2 kcal/mol; a = 4.665 Å, b = 5.492 Å, c = 6.746 Å, β = 107.1 °
   K (0.649, 0.249, 0.785): 3 F at 2.73–2.83 Å, 6 O at 2.79–3.06 Å
   S (0.054, 0.727, 0.664): 2 O at 1.46 Å, 1 F at 1.74 Å
   O (0.829, 0.035, 0.183): 1 S at 1.46 Å, 3 K at 2.79–2.85 Å
   O (0.730, 0.759, 0.624): 1 S at 1.46 Å, 3 K at 2.80–3.06 Å
   F (0.176, 0.979, 0.822): 1 S at 1.74 Å, 3 K at 2.73–2.83 Å

* * *

Polymorphs of KFeF4 (±0.9 kcal/mol)

a) Cmcm, 89.7 Å³ per formula unit, energy above the lowest 0.2 kcal/mol; a = 3.913 Å, b = 12.048 Å, c = 7.606 Å
   K (0.000, 0.229, 0.750): 9 F at 2.64–3.36 Å
   Fe (0.500, 0.000, 0.000): 6 F at 1.87–1.96 Å
   F (0.500, 0.152, 0.551): 1 Fe at 1.87 Å, 3 K at 2.64–2.70 Å
   F (0.500, 0.500, 0.000): 2 Fe at 1.96 Å, 2 K at 3.36 Å
   F (0.000, 0.462, 0.750): 2 Fe at 1.96 Å, 1 K at 2.80 Å
b) Pnma, 88.5 Å³ per formula unit, energy above the lowest 0.0 kcal/mol; a = 12.139 Å, b = 7.546 Å, c = 7.726 Å
   K (0.527, 0.750, 0.875): 9 F at 2.67–3.08 Å
   K (0.987, 0.250, 0.876): 7 F at 2.62–2.81 Å
   Fe (0.748, 0.001, 0.126): 6 F at 1.87–1.96 Å
   F (0.754, 0.043, 0.376): 2 Fe at 1.96 Å, 1 K at 3.08 Å
   F (0.899, 0.450, 0.116): 1 Fe at 1.87 Å, 3 K at 2.62–2.67 Å
   F (0.403, 0.453, 0.865): 1 Fe at 1.87 Å, 3 K at 2.62–2.70 Å
   F (0.289, 0.750, 0.913): 2 Fe at 1.96 Å, 1 K at 2.91 Å
   F (0.283, 0.750, 0.336): 2 Fe at 1.96 Å, 1 K at 2.81 Å